## Crystal structures (computed, ±0.05 eV/atom)

NaPrGaHfO6
Space group F-43m (No. 216), 40 atoms in the conventional cell
Cell: a = 7.895 Å
Na ×4; neighbours 12 O at 2.79 Å
Pr ×4; neighbours 12 O at 2.79 Å
Hf ×4; neighbours 6 O at 2.02 Å
Ga ×4; neighbours 6 O at 1.92 Å
O ×24; neighbours 1 Ga at 1.92 Å, 1 Hf at 2.02 Å, 2 Na at 2.79 Å, 2 Pr at 2.79 Å
Volume 123.0 Å³ per formula unit, formation energy -2.721 eV/atom
Same arrangement of atoms: BaSrYSbO6, NiEuSnWO6, BaCaYNbO6, NaBaBiSnO6

MoN
Space group C2/m (No. 12), 32 atoms in the conventional cell
Cell: a = 7.621 Å, b = 9.208 Å, c = 5.057 Å, β = 101.13 °
Mo ×4; neighbours 4 N at 2.04 Å, 1 Mo at 2.78 Å
Mo ×8; neighbours 5 N at 1.98–2.45 Å, 2 Mo at 2.54–2.89 Å
Mo ×4; neighbours 6 N at 2.10–2.25 Å, 5 Mo at 2.50–2.89 Å
N ×4; neighbours 6 Mo at 2.14–2.45 Å
N ×8; neighbours 5 Mo at 2.04–2.25 Å
N ×4; neighbours 4 Mo at 1.98–2.05 Å
Volume 21.8 Å³ per formula unit, formation energy 0.054 eV/atom

Lu2PdZn
Space group Fm-3m (No. 225), 16 atoms in the conventional cell
Cell: a = 6.875 Å
Lu ×8; neighbours 4 Pd at 2.98 Å, 4 Zn at 2.98 Å, 6 Lu at 3.44 Å
Zn ×4; neighbours 8 Lu at 2.98 Å
Pd ×4; neighbours 8 Lu at 2.98 Å
Volume 81.2 Å³ per formula unit, formation energy -0.634 eV/atom
Same arrangement of atoms: Ca2CdTl, Gd2HgTl, Pm2PtCu, MgY2Hg

Rb9Na2Al11Si13O48
Space group P1 (No. 1), 83 atoms in the conventional cell
Cell: a = 11.963 Å, b = 12.066 Å, c = 12.428 Å, α = 89.49 °, β = 89.24 °, γ = 88.91 °
Rb: neighbours 5 to 7 O at 2.59–3.75 Å
Na: neighbours 4 O at 2.24–2.81 Å
Al: neighbours 4 O at 1.69–1.80 Å
Si: neighbours 4 O at 1.58–1.65 Å
O: neighbours 0 to 2 Si at 1.58–1.65 Å, 0 to 3 Rb at 2.59–3.75 Å, 0 to 2 Al at 1.69–1.80 Å, 0 to 1 Na at 2.24–2.81 Å
Volume 1793.3 Å³ per formula unit, formation energy -3.033 eV/atom

La5Sb3
Space group P6_3/mcm (No. 193), 16 atoms in the conventional cell
Cell: a = 9.475 Å, c = 6.588 Å
La ×4; neighbours 8 La at 3.29–3.95 Å, 6 Sb at 3.37 Å
La ×6; neighbours 5 Sb at 3.21–3.52 Å, 10 La at 3.95–4.17 Å
Sb ×6; neighbours 9 La at 3.21–3.52 Å
Volume 256.1 Å³ per formula unit, formation energy -1.176 eV/atom
Same arrangement of atoms: Dy5Pb3, Tm5Sn3, Zr5Si3, Zr5Ge3

KBi6BrO9
Space group Ia-3d (No. 230), 272 atoms in the conventional cell
Cell: a = 17.036 Å
K ×16; neighbours 6 O at 2.79 Å, 2 Br at 3.69 Å
Bi ×48; neighbours 4 O at 2.12–2.24 Å, 2 Br at 3.55 Å
Bi ×48; neighbours 5 O at 2.10–2.32 Å
Br ×16; neighbours 6 Bi at 3.55 Å, 2 K at 3.69 Å
O ×96; neighbours 3 Bi at 2.12–2.32 Å, 1 K at 2.79 Å
O ×48; neighbours 3 Bi at 2.10–2.24 Å
Volume 309.0 Å³ per formula unit, formation energy -1.304 eV/atom
Same arrangement of atoms: KBi6IO9

PrRuSi
Space group P4/nmm (No. 129), 6 atoms in the conventional cell
Cell: a = 4.213 Å, c = 6.797 Å
Pr ×2; neighbours 4 Ru at 3.04 Å, 6 Si at 3.14–3.41 Å, 8 Pr at 3.83–4.21 Å
Si ×2; neighbours 4 Ru at 2.42 Å, 6 Pr at 3.14–3.41 Å
Ru ×2; neighbours 4 Si at 2.42 Å, 4 Ru at 2.98 Å, 4 Pr at 3.04 Å
Volume 60.3 Å³ per formula unit, formation energy -0.794 eV/atom
Same arrangement of atoms: CeFeSi, CeRuSi, PrCoGe, LaRuGe

ErHSO5
Space group P2_1/c (No. 14), 64 atoms in the conventional cell
Cell: a = 7.907 Å, b = 10.819 Å, c = 10.901 Å, β = 132.50 °
Er ×4; neighbours 8 O at 2.26–2.64 Å
Er ×4; neighbours 8 O at 2.22–2.67 Å
H ×4; neighbours 1 O at 0.97 Å
H ×4; neighbours 1 O at 0.97 Å
S ×4; neighbours 4 O at 1.45–1.49 Å
S ×4; neighbours 4 O at 1.46–1.48 Å
O ×4; neighbours 1 S at 1.45 Å, 1 Er at 2.28 Å
O ×4; neighbours 1 S at 1.49 Å, 2 Er at 2.38–2.64 Å
O ×4; neighbours 1 S at 1.46 Å, 1 Er at 2.22 Å
O ×4; neighbours 1 S at 1.46 Å, 1 Er at 2.28 Å
O ×4; neighbours 1 S at 1.48 Å, 2 Er at 2.43–2.67 Å
O ×4; neighbours 1 S at 1.47 Å, 1 Er at 2.28 Å
O ×4; neighbours 1 S at 1.46 Å, 1 Er at 2.31 Å
O ×4; neighbours 1 S at 1.46 Å, 1 Er at 2.26 Å
O ×4; neighbours 1 H at 0.97 Å, 3 Er at 2.30–2.35 Å
O ×4; neighbours 1 H at 0.97 Å, 3 Er at 2.35–2.37 Å
Volume 85.9 Å³ per formula unit, formation energy -2.390 eV/atom